Crystal structures (calculated, ±0.05 eV per atom)

Li4Cr4V5O18
Space group P2_1/c (No. 14), 62 atoms in the conventional cell
Cell: a = 2.879 Å, b = 9.013 Å, c = 23.304 Å, β = 90.38 °
Li ×4 at 0.4998 0.1866 0.9905; neighbours 5 O at 1.99–2.15 Å
Li ×4 at 0.4965 0.1606 0.1945; neighbours 5 O at 2.10–2.48 Å
V ×2 at 0.5000 0.0000 0.5000; neighbours 6 O at 1.90–2.04 Å
V ×4 at 0.4917 0.9807 0.0996; neighbours 6 O at 1.85–2.02 Å
V ×4 at 0.0035 0.1849 0.8080; neighbours 6 O at 1.83–2.00 Å
Cr ×4 at 0.5032 0.9691 0.3163; neighbours 6 O at 1.94–2.26 Å
Cr ×4 at 0.9897 0.1741 0.5853; neighbours 6 O at 1.91–2.00 Å
O ×4 at 0.5105 0.9734 0.4131; neighbours 3 Cr at 1.96–2.26 Å, 1 V at 2.04 Å
O ×4 at 0.0105 0.0751 0.9480; neighbours 2 V at 1.89 Å, 2 Li at 1.99–2.04 Å
O ×4 at 0.9949 0.0197 0.1585; neighbours 3 V at 2.00–2.02 Å, 2 Li at 2.10 Å
O ×4 at 0.9961 0.1702 0.6674; neighbours 3 Cr at 1.91–1.95 Å, 2 Li at 2.19 Å
O ×4 at 0.5008 0.1214 0.7591; neighbours 2 V at 1.92 Å, 1 Cr at 1.94 Å, 1 Li at 2.48 Å
O ×4 at 0.9804 0.1448 0.5005; neighbours 2 V at 1.90–1.99 Å, 1 Cr at 2.00 Å, 2 Li at 2.07–2.15 Å
O ×4 at 0.0023 0.1150 0.2961; neighbours 1 V at 1.83 Å, 2 Cr at 2.01 Å
O ×4 at 0.5064 0.2046 0.8633; neighbours 3 V at 1.88–1.94 Å
O ×4 at 0.4895 0.1788 0.0782; neighbours 1 V at 1.85 Å, 2 Cr at 1.96 Å, 1 Li at 2.05 Å
Volume 302.3 Å³ per formula unit, formation energy -73.34 eV per formula unit

NaPr2S2O8F3
Space group C2/c (No. 15), 64 atoms in the conventional cell
Cell: a = 15.503 Å, b = 6.874 Å, c = 8.152 Å, β = 115.56 °
Na ×4 at 0.0000 0.6218 0.7500; neighbours 3 F at 2.30–2.52 Å, 4 O at 2.43–2.55 Å
Pr ×8 at 0.6197 0.4086 0.4622; neighbours 4 F at 2.34–2.51 Å, 6 O at 2.48–2.67 Å
S ×8 at 0.6788 0.0853 0.1625; neighbours 4 O at 1.46–1.48 Å
O ×8 at 0.8056 0.6505 0.1535; neighbours 1 S at 1.48 Å, 2 Pr at 2.51–2.65 Å
O ×8 at 0.8686 0.2634 0.9736; neighbours 1 S at 1.47 Å, 1 Na at 2.43 Å, 1 Pr at 2.48 Å
O ×8 at 0.7241 0.5466 0.3195; neighbours 1 S at 1.47 Å, 2 Pr at 2.55–2.67 Å
O ×8 at 0.8804 0.5904 0.8862; neighbours 1 S at 1.46 Å, 1 Pr at 2.51 Å, 1 Na at 2.55 Å
F ×8 at 0.5446 0.4436 0.6597; neighbours 3 Pr at 2.37–2.51 Å, 1 Na at 2.52 Å
F ×4 at 0.0000 0.2871 0.7500; neighbours 1 Na at 2.30 Å, 2 Pr at 2.34 Å
Volume 196.0 Å³ per formula unit, formation energy -45.99 eV per formula unit

NaI
Space group Fm-3m (No. 225), 8 atoms in the conventional cell
Cell: a = 6.403 Å
Na ×4 at 0.5000 0.5000 0.5000; neighbours 6 I at 3.20 Å
I ×4 at 0.0000 0.0000 0.0000; neighbours 6 Na at 3.20 Å
Volume 65.6 Å³ per formula unit, formation energy -3.00 eV per formula unit

MgCeGa
Space group P-62m (No. 189), 9 atoms in the conventional cell
Cell: a = 7.488 Å, c = 4.530 Å
Ce ×3 at 0.0000 0.4229 0.5000; neighbours 5 Ga at 3.17–3.18 Å, 6 Mg at 3.38–3.56 Å, 6 Ce at 3.88–4.53 Å
Mg ×3 at 0.0000 0.7573 0.0000; neighbours 4 Ga at 2.90 Å, 2 Mg at 3.15 Å, 6 Ce at 3.38–3.56 Å
Ga ×2 at 0.3333 0.6667 0.0000; neighbours 3 Mg at 2.90 Å, 6 Ce at 3.18 Å
Ga ×1 at 0.0000 0.0000 0.5000; neighbours 6 Mg at 2.90 Å, 3 Ce at 3.17 Å
Volume 73.3 Å³ per formula unit, formation energy -1.58 eV per formula unit

Mg3Ti9O20
Space group P1 (No. 1), 32 atoms in the conventional cell
Cell: a = 5.192 Å, b = 7.431 Å, c = 10.646 Å, α = 105.36 °, β = 97.50 °, γ = 109.49 °
Mg ×1 at 0.1694 0.7765 0.5006; neighbours 6 O at 1.99–2.20 Å
Mg ×1 at 0.6653 0.2756 0.4987; neighbours 6 O at 1.99–2.22 Å
Mg ×1 at 0.3302 0.7201 1.0000; neighbours 6 O at 1.99–2.21 Å
Ti ×1 at 0.7636 0.0326 0.6804; neighbours 6 O at 1.79–2.19 Å
Ti ×1 at 0.7320 0.4672 0.8149; neighbours 6 O at 1.79–2.16 Å
Ti ×1 at 0.9228 0.6538 0.1876; neighbours 6 O at 1.81–2.16 Å, 1 Ti at 2.89 Å
Ti ×1 at 0.4216 0.1473 0.1853; neighbours 6 O at 1.90–2.11 Å
Ti ×1 at 0.2612 0.5312 0.6815; neighbours 6 O at 1.80–2.17 Å
Ti ×1 at 0.0819 0.3503 0.3172; neighbours 6 O at 1.76–2.18 Å
Ti ×1 at 0.5799 0.8478 0.3143; neighbours 6 O at 1.81–2.13 Å, 1 Ti at 2.89 Å
Ti ×1 at 0.8287 0.2249 0.0016; neighbours 6 O at 1.93–2.16 Å
Ti ×1 at 0.2349 0.9624 0.8157; neighbours 6 O at 1.83–2.12 Å
O ×1 at 0.2553 0.6263 0.3166; neighbours 3 Ti at 1.93–2.16 Å, 1 Mg at 2.16 Å
O ×1 at 0.5478 0.9855 0.5023; neighbours 2 Ti at 1.95–2.05 Å, 2 Mg at 2.05 Å
O ×1 at 0.9510 0.5106 0.9967; neighbours 3 Ti at 2.00–2.08 Å, 1 Mg at 2.05 Å
O ×1 at 0.0570 0.6861 0.8108; neighbours 3 Ti at 1.93–2.17 Å, 1 Mg at 2.21 Å
O ×1 at 0.2472 0.8648 0.1847; neighbours 3 Ti at 1.89–2.13 Å, 1 Mg at 2.15 Å
O ×1 at 0.5640 0.1885 0.8154; neighbours 4 Ti at 1.96–2.19 Å
O ×1 at 0.5076 0.4179 0.6359; neighbours 2 Ti at 1.80–1.97 Å, 1 Mg at 2.00 Å
O ×1 at 0.3662 0.2843 0.3655; neighbours 2 Ti at 1.76–2.03 Å, 1 Mg at 1.99 Å
O ×1 at 0.8754 0.7840 0.3643; neighbours 2 Ti at 1.81–1.96 Å, 1 Mg at 1.99 Å
O ×1 at 0.0118 0.9217 0.6373; neighbours 2 Ti at 1.79–1.98 Å, 1 Mg at 2.01 Å
O ×1 at 0.6269 0.7179 0.1371; neighbours 2 Ti at 1.81–1.96 Å, 1 Mg at 1.99 Å
O ×1 at 0.1151 0.2182 0.1340; neighbours 3 Ti at 1.90–2.00 Å
O ×1 at 0.9896 0.0799 0.8668; neighbours 3 Ti at 1.83–2.05 Å
O ×1 at 0.4869 0.5783 0.8631; neighbours 2 Ti at 1.79–2.00 Å, 1 Mg at 1.99 Å
O ×1 at 0.9391 0.3116 0.6898; neighbours 3 Ti at 1.93–2.16 Å, 1 Mg at 2.22 Å
O ×1 at 0.4392 0.8132 0.6903; neighbours 3 Ti at 1.95–2.12 Å, 1 Mg at 2.20 Å
O ×1 at 0.7472 0.1240 0.3129; neighbours 3 Ti at 1.95–2.11 Å, 1 Mg at 2.17 Å
O ×1 at 0.0425 0.4853 0.5022; neighbours 2 Ti at 1.97–2.03 Å, 2 Mg at 2.04 Å
O ×1 at 0.4570 0.0111 0.9948; neighbours 3 Ti at 1.97–2.08 Å, 1 Mg at 2.06 Å
O ×1 at 0.7544 0.3783 0.1820; neighbours 4 Ti at 1.92–2.18 Å
Volume 362.4 Å³ per formula unit, formation energy -103.92 eV per formula unit

Li3Ni3O3F5
Space group Cm (No. 8), 28 atoms in the conventional cell
Cell: a = 10.306 Å, b = 5.586 Å, c = 5.768 Å, β = 124.01 °
Li ×2 at 0.6159 0.0000 0.3654; neighbours 5 F at 1.94–2.18 Å, 1 O at 2.01 Å
Li ×2 at 0.7568 0.5000 0.7479; neighbours 2 F at 1.84 Å, 2 O at 1.99 Å
Li ×2 at 0.9969 0.0000 0.0159; neighbours 3 F at 1.85–1.99 Å, 1 O at 1.93 Å
Ni ×2 at 0.6258 0.0000 0.8734; neighbours 2 O at 1.99 Å, 4 F at 2.01 Å
Ni ×4 at 0.8750 0.7464 0.3687; neighbours 3 O at 1.84–1.88 Å, 3 F at 1.96–2.08 Å
O ×2 at 0.8570 0.0000 0.1391; neighbours 3 Ni at 1.88–1.99 Å, 1 Li at 1.93 Å
O ×2 at 0.8932 0.5000 0.6013; neighbours 3 Ni at 1.86–2.00 Å, 1 Li at 2.00 Å
O ×2 at 0.8815 0.5000 0.1642; neighbours 2 Ni at 1.84 Å, 2 Li at 1.99–2.01 Å
F ×4 at 0.6190 0.7541 0.6129; neighbours 2 Li at 1.84–1.97 Å, 2 Ni at 2.01–2.08 Å
F ×4 at 0.6321 0.2409 0.1403; neighbours 2 Li at 1.85–1.94 Å, 2 Ni at 2.02–2.08 Å
F ×2 at 0.8708 0.0000 0.5992; neighbours 2 Ni at 1.96 Å, 2 Li at 1.99–2.18 Å
Volume 137.6 Å³ per formula unit, formation energy -29.70 eV per formula unit